Crystal structures (calculated, ±5 kJ/mol per atom)

### Al2O3
Space group P1 (No. 1), 100 atoms in the conventional cell
Cell: a = 10.004 Å, b = 10.131 Å, c = 10.471 Å, α = 94.28 °, β = 93.49 °, γ = 93.84 °
Al: neighbours 4 to 6 O at 1.68–2.18 Å
O: neighbours 2 to 4 Al at 1.68–2.18 Å
Volume 52.7 Å³ per formula unit, formation energy -1574 kJ/mol

### CaGa2O4
Space group Pna2_1 (No. 33), 56 atoms in the conventional cell
Cell: a = 10.305 Å, b = 7.704 Å, c = 9.115 Å
Ca ×4 at 0.8853 0.5021 0.0781; neighbours 7 O at 2.32–3.07 Å
Ca ×4 at 0.6795 0.4941 0.6271; neighbours 8 O at 2.25–3.13 Å
Ga ×4 at 0.8835 0.7844 0.7514; neighbours 4 O at 1.82–1.86 Å
Ga ×4 at 0.8484 0.7395 0.4240; neighbours 4 O at 1.82–1.86 Å
Ga ×4 at 0.6291 0.6923 0.9239; neighbours 4 O at 1.84–1.87 Å
Ga ×4 at 0.4060 0.3141 0.7503; neighbours 4 O at 1.82–1.84 Å
O ×4 at 0.3204 0.3409 0.9230; neighbours 2 Ga at 1.82–1.85 Å, 2 Ca at 2.25–3.07 Å
O ×4 at 0.9532 0.6722 0.2732; neighbours 2 Ga at 1.82 Å, 2 Ca at 2.32–3.13 Å
O ×4 at 0.9682 0.9771 0.6867; neighbours 2 Ga at 1.82 Å, 1 Ca at 2.26 Å
O ×4 at 0.7942 0.2461 0.6011; neighbours 2 Ga at 1.84 Å, 2 Ca at 2.26–2.65 Å
O ×4 at 0.0424 0.2594 0.4313; neighbours 2 Ga at 1.84 Å, 2 Ca at 2.39–3.00 Å
O ×4 at 0.8035 0.9707 0.3978; neighbours 2 Ga at 1.86 Å, 2 Ca at 2.48–2.56 Å
O ×4 at 0.5924 0.1344 0.0944; neighbours 2 Ga at 1.86 Å, 2 Ca at 2.38–2.60 Å
O ×4 at 0.2037 0.7051 0.7580; neighbours 2 Ga at 1.86–1.87 Å, 2 Ca at 2.47–2.62 Å
Volume 90.5 Å³ per formula unit, formation energy -1766 kJ/mol

### LiSrBO3
Space group P2_1/c (No. 14), 24 atoms in the conventional cell
Cell: a = 6.472 Å, b = 6.656 Å, c = 7.690 Å, β = 122.99 °
Sr ×4 at 0.1650 0.3774 0.8665; neighbours 7 O at 2.49–2.68 Å
Li ×4 at 0.5916 0.0931 0.1934; neighbours 5 O at 1.94–2.17 Å
B ×4 at 0.2629 0.6331 0.5736; neighbours 3 O at 1.37–1.39 Å
O ×4 at 0.5604 0.3909 0.2168; neighbours 1 B at 1.39 Å, 2 Li at 2.00 Å, 2 Sr at 2.51–2.68 Å
O ×4 at 0.8875 0.2988 0.9938; neighbours 1 B at 1.37 Å, 1 Li at 2.17 Å, 3 Sr at 2.51–2.68 Å
O ×4 at 0.2433 0.4893 0.4366; neighbours 1 B at 1.38 Å, 2 Li at 1.94–2.11 Å, 2 Sr at 2.49–2.55 Å
Volume 69.5 Å³ per formula unit, formation energy -1717 kJ/mol

### Ba3Zn3P2TeO14
Space group P321 (No. 150), 23 atoms in the conventional cell
Cell: a = 8.451 Å, c = 5.270 Å
Ba ×3 at 0.5634 0.0000 0.5000; neighbours 8 O at 2.62–2.97 Å
Zn ×3 at 0.7642 0.7642 0.0000; neighbours 4 O at 1.90–2.03 Å
Te ×1 at 0.0000 0.0000 0.5000; neighbours 6 O at 1.92 Å
P ×2 at 0.3333 0.6667 0.9633; neighbours 4 O at 1.52–1.54 Å
O ×2 at 0.3333 0.6667 0.2525; neighbours 1 P at 1.52 Å, 3 Ba at 2.82 Å
O ×6 at 0.9035 0.7846 0.7067; neighbours 1 Zn at 1.90 Å, 1 Te at 1.92 Å, 1 Ba at 2.62 Å
O ×6 at 0.5187 0.7061 0.8527; neighbours 1 P at 1.54 Å, 1 Zn at 2.03 Å, 2 Ba at 2.75–2.97 Å
Volume 326.0 Å³ per formula unit, formation energy -5700 kJ/mol
Same arrangement of atoms: Ba3Co3P2TeO14

### Sr2HfTiO6
Space group Fm-3m (No. 225), 40 atoms in the conventional cell
Cell: a = 7.992 Å
Sr ×8 at 0.2500 0.2500 0.7500; neighbours 12 O at 2.83 Å
Hf ×4 at 0.5000 0.0000 0.0000; neighbours 6 O at 2.05 Å
Ti ×4 at 0.5000 0.0000 0.5000; neighbours 6 O at 1.94 Å
O ×24 at 0.2568 0.0000 0.5000; neighbours 1 Ti at 1.94 Å, 1 Hf at 2.05 Å, 4 Sr at 2.83 Å
Volume 127.6 Å³ per formula unit, formation energy -3454 kJ/mol
Same arrangement of atoms: K2HgAlBr6, K2CuLaCl6, Rb2LiDyBr6, Sr2GdCrO6

### InSeI
Space group I4_1/a (No. 88), 96 atoms in the conventional cell, origin choice 2
Cell: a = 18.432 Å, c = 10.054 Å
In ×16 at 0.8607 0.5326 0.5093; neighbours 3 Se at 2.60–2.63 Å, 1 I at 2.67 Å
In ×16 at 0.8025 0.6019 0.8789; neighbours 3 Se at 2.60–2.62 Å, 1 I at 2.67 Å
Se ×16 at 0.8731 0.4975 0.7585; neighbours 3 In at 2.60–2.62 Å
Se ×16 at 0.3380 0.9109 0.8791; neighbours 3 In at 2.60–2.63 Å
I ×16 at 0.9771 0.6066 0.4275; neighbours 1 In at 2.67 Å
I ×16 at 0.8596 0.7252 0.7883; neighbours 1 In at 2.67 Å
Volume 106.7 Å³ per formula unit, formation energy -190 kJ/mol

### U3O10
Space group P2_1/c (No. 14), 52 atoms in the conventional cell
Cell: a = 5.402 Å, b = 19.791 Å, c = 7.180 Å, β = 90.44 °
U ×4 at 0.2101 0.2566 0.2418; neighbours 7 O at 1.87–2.47 Å
U ×4 at 0.2002 0.0523 0.2184; neighbours 7 O at 1.79–3.20 Å
U ×4 at 0.3007 0.8541 0.4318; neighbours 7 O at 1.83–2.57 Å
O ×4 at 0.4648 0.2625 0.0056; neighbours 3 U at 2.20–2.36 Å
O ×4 at 0.8440 0.3292 0.2891; neighbours 2 U at 1.83–2.47 Å
O ×4 at 0.4215 0.0636 0.0364; neighbours 1 U at 1.79 Å
O ×4 at 0.0643 0.0757 0.4466; neighbours 2 U at 1.86–2.57 Å
O ×4 at 0.6584 0.8440 0.2407; neighbours 2 U at 1.87–2.39 Å
O ×4 at 0.0128 0.7822 0.5143; neighbours 3 U at 2.19–2.27 Å
O ×4 at 0.1298 0.1690 0.1621; neighbours 2 U at 1.88–2.37 Å
O ×4 at 0.3164 0.9644 0.3186; neighbours 2 U at 1.98–2.33 Å
O ×4 at 0.4540 0.6136 0.1441; neighbours 2 U at 1.84–2.43 Å
O ×4 at 0.1141 0.5183 0.3224; neighbours 2 U at 1.85–3.20 Å
Volume 191.9 Å³ per formula unit, formation energy -3338 kJ/mol

### MoFe2P12
Space group Pbcn (No. 60), 60 atoms in the conventional cell
Cell: a = 13.694 Å, b = 5.661 Å, c = 11.049 Å
Fe ×8 at 0.1501 0.1044 0.4583; neighbours 6 P at 2.16–2.25 Å
Mo ×4 at 0.5000 0.1018 0.2500; neighbours 8 P at 2.48–2.56 Å
P ×8 at 0.2022 0.4689 0.4994; neighbours 2 Fe at 2.21–2.23 Å, 2 P at 2.22 Å
P ×8 at 0.4085 0.2344 0.4389; neighbours 2 P at 2.24–2.26 Å, 1 Fe at 2.25 Å, 1 Mo at 2.55 Å
P ×8 at 0.1687 0.4848 0.1949; neighbours 3 P at 2.22–2.24 Å, 1 Mo at 2.48 Å
P ×8 at 0.3098 0.6218 0.2696; neighbours 1 Fe at 2.16 Å, 3 P at 2.23 Å
P ×8 at 0.4920 0.7549 0.3980; neighbours 1 Fe at 2.23 Å, 2 P at 2.26 Å, 1 Mo at 2.56 Å
P ×8 at 0.0871 0.9388 0.1449; neighbours 2 P at 2.23–2.26 Å, 1 Fe at 2.25 Å, 1 Mo at 2.53 Å
Volume 214.1 Å³ per formula unit, formation energy -595 kJ/mol